Relaxed crystal structure (calculated, machine-learned potential, ±0.05 eV per atom)

### Mg2Sn
Space group P-3m1 (No. 164), 6 atoms in the conventional cell
Cell: a = 3.253 Å, c = 15.608 Å
Mg ×2 at 0.3333 0.6667 0.9181
Mg ×2 at 0.6667 0.3333 0.7549
Sn ×2 at 0.3333 0.6667 0.5925
Volume 71.5 Å³ per formula unit, formation energy 0.03 eV per formula unit
Same arrangement of atoms: Mg2Y, Mg2Cd, LiMg2